## Relaxed crystal structures (computed, from a machine-learned potential, ±4 kJ/mol per atom)

Cs2UP2O9
Space group Pmmn (No. 59), 56 atoms in the conventional cell, origin choice 2
Cell: a = 12.615 Å, b = 12.765 Å, c = 6.067 Å
Cs ×4 at 0.2500 0.0747 0.5183; neighbours 10 O at 3.06–3.31 Å
Cs ×4 at 0.9270 0.2500 0.5068; neighbours 12 O at 3.01–3.67 Å
U ×4 at 0.5000 0.0000 0.0000; neighbours 6 O at 1.79–2.29 Å
P ×4 at 0.7500 0.3674 0.9983; neighbours 4 O at 1.48–1.61 Å
P ×4 at 0.3689 0.2500 0.0084; neighbours 4 O at 1.48–1.62 Å
O ×4 at 0.7500 0.3674 0.7542; neighbours 1 P at 1.48 Å, 3 Cs at 3.08–3.12 Å
O ×8 at 0.9532 0.5120 0.7230; neighbours 1 U at 1.79 Å, 3 Cs at 3.06–3.67 Å
O ×2 at 0.7500 0.7500 0.0908; neighbours 2 P at 1.62 Å, 2 Cs at 3.26 Å
O ×4 at 0.6322 0.7500 0.7476; neighbours 1 P at 1.48 Å, 3 Cs at 3.01–3.13 Å
O ×8 at 0.1512 0.9152 0.8934; neighbours 1 P at 1.54 Å, 1 U at 2.29 Å, 2 Cs at 3.30–3.36 Å
O ×2 at 0.2500 0.7500 0.9038; neighbours 2 P at 1.61 Å, 2 Cs at 3.35 Å
O ×8 at 0.9192 0.8468 0.0995; neighbours 1 P at 1.54 Å, 1 U at 2.29 Å, 2 Cs at 3.31 Å
Volume 244.2 Å³ per formula unit, formation energy -3859 kJ/mol

CsVPO5
Space group P2_12_12_1 (No. 19), 32 atoms in the conventional cell
Cell: a = 7.288 Å, b = 7.574 Å, c = 9.793 Å
Cs ×4 at 0.6277 0.6370 0.8354; neighbours 10 O at 3.04–3.65 Å
V ×4 at 0.6126 0.0707 0.0407; neighbours 5 O at 1.60–2.00 Å
P ×4 at 0.8417 0.1327 0.8429; neighbours 4 O at 1.52–1.56 Å
O ×4 at 0.8431 0.9878 0.9549; neighbours 1 P at 1.55 Å, 1 V at 1.98 Å, 2 Cs at 3.07–3.30 Å
O ×4 at 0.4452 0.9610 0.9775; neighbours 1 V at 1.60 Å, 3 Cs at 3.04–3.38 Å
O ×4 at 0.5169 0.2575 0.1604; neighbours 1 P at 1.52 Å, 1 V at 1.97 Å, 1 Cs at 3.21 Å
O ×4 at 0.6746 0.2428 0.8933; neighbours 1 P at 1.56 Å, 1 V at 2.00 Å, 2 Cs at 3.06–3.24 Å
O ×4 at 0.6978 0.9448 0.2030; neighbours 1 P at 1.52 Å, 1 V at 1.95 Å, 2 Cs at 3.22–3.65 Å
Volume 135.1 Å³ per formula unit, formation energy -2012 kJ/mol

* * *

## Relaxed crystal structures (±0.03 eV per atom)

### CsVP4O12
Space group Pa-3 (No. 205), 216 atoms in the conventional cell
Cell: a = 14.458 Å
Cs ×4 at 0.5000 0.5000 0.0000; neighbours 18 O at 3.33–3.96 Å
Cs ×8 at 0.6563 0.6563 0.6563; neighbours 15 O at 3.06–3.98 Å
V ×4 at 0.5000 0.5000 0.5000; neighbours 6 O at 1.99 Å
V ×8 at 0.6911 0.3089 0.8089; neighbours 6 O at 1.98 Å
P ×24 at 0.5234 0.4155 0.7130; neighbours 4 O at 1.49–1.58 Å
P ×24 at 0.5495 0.2194 0.6650; neighbours 4 O at 1.46–1.61 Å
O ×24 at 0.4947 0.3157 0.6781; neighbours 2 P at 1.58–1.61 Å, 1 Cs at 3.98 Å
O ×24 at 0.4453 0.4382 0.7852; neighbours 2 P at 1.57–1.61 Å, 1 Cs at 3.33 Å
O ×24 at 0.5202 0.4821 0.6347; neighbours 1 P at 1.49 Å, 1 V at 1.99 Å, 1 Cs at 3.21 Å
O ×24 at 0.6121 0.4135 0.7653; neighbours 1 P at 1.49 Å, 1 V at 2.00 Å, 2 Cs at 3.90–3.96 Å
O ×24 at 0.6446 0.2335 0.7042; neighbours 1 P at 1.50 Å, 1 V at 1.98 Å, 1 Cs at 3.16 Å
O ×24 at 0.4917 0.1416 0.6928; neighbours 1 P at 1.46 Å, 2 Cs at 3.06–3.46 Å
Volume 251.9 Å³ per formula unit, formation energy -45.60 eV per formula unit

### CsVP2O7
Space group P2_1/c (No. 14), 44 atoms in the conventional cell
Cell: a = 7.662 Å, b = 9.975 Å, c = 8.315 Å, β = 104.89 °
Cs ×4 at 0.1932 0.2992 0.0418; neighbours 15 O at 2.95–3.99 Å
V ×4 at 0.2399 0.6013 0.7593; neighbours 6 O at 1.95–2.08 Å
P ×4 at 0.4291 0.8719 0.6836; neighbours 4 O at 1.51–1.62 Å
P ×4 at 0.8651 0.4063 0.6665; neighbours 4 O at 1.50–1.60 Å
O ×4 at 0.1566 0.5842 0.5175; neighbours 1 P at 1.50 Å, 1 V at 1.95 Å, 2 Cs at 3.37–3.84 Å
O ×4 at 0.0067 0.4987 0.7684; neighbours 1 P at 1.51 Å, 1 V at 2.08 Å, 4 Cs at 3.08–3.99 Å
O ×4 at 0.6758 0.0495 0.1991; neighbours 2 P at 1.60 Å, 1 Cs at 3.28 Å
O ×4 at 0.3833 0.4323 0.7734; neighbours 1 P at 1.51 Å, 1 V at 2.00 Å, 2 Cs at 3.12–3.24 Å
O ×4 at 0.4407 0.7742 0.2340; neighbours 1 P at 1.51 Å, 1 V at 2.03 Å, 1 Cs at 2.95 Å
O ×4 at 0.6792 0.3983 0.9921; neighbours 1 P at 1.51 Å, 1 V at 2.00 Å, 3 Cs at 3.21–3.98 Å
O ×4 at 0.0973 0.7630 0.7695; neighbours 1 P at 1.53 Å, 1 V at 1.96 Å, 2 Cs at 2.97–3.10 Å
Volume 153.5 Å³ per formula unit, formation energy -29.05 eV per formula unit

### CsW8P8O40
Space group Pm (No. 6), 57 atoms in the conventional cell
Cell: a = 5.281 Å, b = 12.311 Å, c = 13.016 Å, β = 90.00 °
Cs ×1 at 0.2556 0.5000 0.2015; neighbours 11 O at 3.03–3.73 Å
P ×2 at 0.2685 0.3793 0.4793; neighbours 4 O at 1.49–1.60 Å
P ×2 at 0.7699 0.6209 0.0204; neighbours 4 O at 1.49–1.61 Å
P ×2 at 0.7324 0.8801 0.5215; neighbours 4 O at 1.50–1.59 Å
P ×2 at 0.2318 0.1199 0.9786; neighbours 4 O at 1.50–1.59 Å
W ×2 at 0.2425 0.8505 0.3480; neighbours 6 O at 1.84–2.07 Å
W ×2 at 0.7424 0.1492 0.1524; neighbours 6 O at 1.84–2.08 Å
W ×2 at 0.7555 0.3498 0.6524; neighbours 6 O at 1.84–2.05 Å
W ×2 at 0.2558 0.6502 0.8465; neighbours 6 O at 1.84–2.08 Å
O ×2 at 0.0105 0.1666 0.2417; neighbours 2 W at 1.84–1.86 Å
O ×2 at 0.5100 0.8337 0.2583; neighbours 2 W at 1.84 Å
O ×2 at 0.9836 0.6656 0.7598; neighbours 2 W at 1.84–1.85 Å
O ×2 at 0.4840 0.3342 0.7399; neighbours 2 W at 1.84 Å
O ×1 at 0.2465 0.5000 0.4341; neighbours 2 P at 1.60 Å, 1 Cs at 3.03 Å
O ×1 at 0.7456 0.5000 0.0666; neighbours 2 P at 1.61 Å, 2 Cs at 3.13–3.21 Å
O ×1 at 0.7492 0.0000 0.5659; neighbours 2 P at 1.59 Å
O ×1 at 0.2479 0.0000 0.9342; neighbours 2 P at 1.59 Å
O ×2 at 0.9479 0.1362 0.4475; neighbours 1 P at 1.50 Å, 1 W at 2.03 Å
O ×2 at 0.4469 0.8637 0.0527; neighbours 1 P at 1.50 Å, 1 W at 2.04 Å
O ×2 at 0.0570 0.6374 0.5540; neighbours 1 P at 1.49 Å, 1 W at 2.05 Å
O ×2 at 0.5608 0.3634 0.9448; neighbours 1 P at 1.49 Å, 1 W at 2.06 Å
O ×2 at 0.2401 0.3138 0.3811; neighbours 1 P at 1.52 Å, 1 W at 2.07 Å, 1 Cs at 3.27 Å
O ×2 at 0.7371 0.6859 0.1185; neighbours 1 P at 1.52 Å, 1 W at 2.08 Å, 2 Cs at 3.59–3.73 Å
O ×2 at 0.7574 0.8105 0.6164; neighbours 1 P at 1.51 Å, 1 W at 2.03 Å
O ×2 at 0.2577 0.1897 0.8837; neighbours 1 P at 1.51 Å, 1 W at 2.03 Å
O ×2 at 0.4765 0.1331 0.4711; neighbours 1 P at 1.51 Å, 1 W at 2.03 Å
O ×2 at 0.9757 0.8661 0.0287; neighbours 1 P at 1.51 Å, 1 W at 2.04 Å
O ×2 at 0.5283 0.6320 0.5256; neighbours 1 P at 1.50 Å, 1 W at 2.05 Å
O ×2 at 0.0337 0.3697 0.9770; neighbours 1 P at 1.51 Å, 1 W at 2.08 Å, 1 Cs at 3.53 Å
O ×1 at 0.2434 0.0000 0.3335; neighbours 2 W at 1.85 Å
O ×1 at 0.7446 0.0000 0.1668; neighbours 2 W at 1.85 Å
O ×1 at 0.7548 0.5000 0.6654; neighbours 2 W at 1.86 Å
O ×1 at 0.2551 0.5000 0.8340; neighbours 2 W at 1.86 Å
Volume 846.2 Å³ per formula unit, formation energy -131.90 eV per formula unit